# Relaxed crystal structure (calculated, machine-learned potential, ±0.9 kcal/mol per atom)

U2BiTe2
Space group P4/mmm (No. 123), 5 atoms in the conventional cell
Cell: a = 3.090 Å, c = 16.532 Å
U ×2 at 0.5000 0.5000 0.1925; neighbours 1 Te at 3.07 Å, 8 U at 3.09–4.37 Å, 1 Bi at 3.18 Å
Bi ×1 at 0.5000 0.5000 0.0000; neighbours 4 Bi at 3.09 Å, 2 U at 3.18 Å
Te ×2 at 0.5000 0.5000 0.6216; neighbours 1 U at 3.07 Å, 4 Te at 3.09 Å
Volume 157.9 Å³ per formula unit, formation energy 40 kcal/mol